## Crystal structures (calculated, machine-learned potential, ±0.05 eV per atom)

### NbSb
Space group P6_3/mmc (No. 194), 4 atoms in the conventional cell
Cell: a = 3.538 Å, c = 7.618 Å
Nb ×2 at 0.0000 0.0000 0.5000; neighbours 6 Sb at 2.79 Å, 8 Nb at 3.54–3.81 Å
Sb ×2 at 0.6667 0.3333 0.7500; neighbours 6 Nb at 2.79 Å
Volume 41.3 Å³ per formula unit, formation energy -0.57 eV per formula unit

### LaCo4B
Space group P6/mmm (No. 191), 12 atoms in the conventional cell
Cell: a = 5.171 Å, c = 6.811 Å
La ×1 at 0.0000 0.0000 0.0000; neighbours 12 Co at 2.95 Å, 6 B at 2.99 Å, 8 La at 3.41–5.17 Å
La ×1 at 0.0000 0.0000 0.5000; neighbours 18 Co at 2.99–3.26 Å, 8 La at 3.41–5.17 Å
Co ×2 at 0.3333 0.6667 0.5000; neighbours 9 Co at 2.48–2.99 Å, 3 La at 2.99 Å
Co ×6 at 0.5000 0.0000 0.7905; neighbours 2 B at 2.06 Å, 7 Co at 2.48–2.85 Å, 4 La at 2.95–3.26 Å
B ×2 at 0.3333 0.6667 0.0000; neighbours 6 Co at 2.06 Å, 3 La at 2.99 Å
Volume 78.9 Å³ per formula unit, formation energy -1.00 eV per formula unit

### Eu2AgAu
Space group Fm-3m (No. 225), 16 atoms in the conventional cell
Cell: a = 7.516 Å
Eu ×8 at 0.2500 0.7500 0.7500; neighbours 4 Au at 3.25 Å, 4 Ag at 3.25 Å, 6 Eu at 3.76 Å
Ag ×4 at 0.5000 0.0000 0.0000; neighbours 8 Eu at 3.25 Å
Au ×4 at 0.0000 0.0000 0.0000; neighbours 8 Eu at 3.25 Å
Volume 106.1 Å³ per formula unit, formation energy -1.90 eV per formula unit

### La4Mn3Sb8
Space group I-42m (No. 121), 30 atoms in the conventional cell
Cell: a = 6.152 Å, c = 21.717 Å
La ×8 at 0.7520 0.7520 0.8654; neighbours 8 Sb at 3.31 Å, 3 Mn at 3.63 Å, 4 La at 4.31–4.38 Å
Mn ×2 at 0.0000 0.0000 0.0000; neighbours 4 Sb at 2.76 Å, 4 Mn at 3.08 Å, 4 La at 3.63 Å
Mn ×4 at 0.5000 0.0000 0.0000; neighbours 4 Sb at 2.75 Å, 2 Mn at 3.08 Å, 4 La at 3.64 Å
Sb ×4 at 0.5000 0.5000 0.7504; neighbours 4 Sb at 3.08 Å, 4 La at 3.31 Å
Sb ×4 at 0.5000 0.0000 0.7500; neighbours 4 Sb at 3.08 Å, 4 La at 3.32 Å
Sb ×8 at 0.7514 0.7514 0.5778; neighbours 3 Mn at 2.75 Å, 4 La at 3.31 Å
Volume 410.9 Å³ per formula unit, formation energy -13.48 eV per formula unit

### ZnH12C2N6S2O8
Space group I-42d (No. 122), 124 atoms in the conventional cell
Cell: a = 9.453 Å, c = 14.124 Å
Zn ×4 at 0.0000 0.0000 0.5000; neighbours 4 O at 1.94 Å
H ×16 at 0.6843 0.1975 0.5744; neighbours 1 N at 1.01 Å
H ×16 at 0.3139 0.1819 0.5562; neighbours 1 N at 1.01 Å
H ×16 at 0.4749 0.1392 0.5029; neighbours 1 N at 1.01 Å
C ×8 at 0.4901 0.2500 0.6250; neighbours 3 N at 1.33 Å
S ×8 at 0.7500 0.0254 0.3750; neighbours 4 O at 1.46–1.50 Å
N ×8 at 0.6304 0.2500 0.6250; neighbours 2 H at 1.01 Å, 1 C at 1.33 Å
N ×16 at 0.4204 0.1813 0.5576; neighbours 2 H at 1.01 Å, 1 C at 1.33 Å
O ×16 at 0.8317 0.9279 0.4380; neighbours 1 S at 1.50 Å, 1 Zn at 1.94 Å
O ×16 at 0.8470 0.1124 0.3200; neighbours 1 S at 1.46 Å
Volume 315.5 Å³ per formula unit, formation energy -25.32 eV per formula unit

### IClOF
Space group P2_1/c (No. 14), 32 atoms in the conventional cell
Cell: a = 12.863 Å, b = 6.958 Å, c = 7.459 Å, β = 95.19 °
I ×4 at 0.9132 0.6047 0.8091; neighbours 2 O at 1.80 Å, 2 F at 1.93–1.98 Å
I ×4 at 0.7208 0.5405 0.1442; neighbours 1 O at 2.32 Å, 2 Cl at 2.34–2.35 Å
Cl ×4 at 0.3479 0.7415 0.4550; neighbours 1 I at 2.35 Å
Cl ×4 at 0.5711 0.8696 0.7794; neighbours 1 I at 2.34 Å
O ×4 at 0.1036 0.0273 0.4639; neighbours 1 I at 1.81 Å
O ×4 at 0.7797 0.6544 0.7290; neighbours 2 I at 1.80–2.32 Å
F ×4 at 0.0772 0.1336 0.0875; neighbours 1 I at 1.98 Å
F ×4 at 0.8898 0.1585 0.2369; neighbours 1 I at 1.93 Å
Volume 83.1 Å³ per formula unit, formation energy -2.61 eV per formula unit

### Cu3Fe4V6O24
Space group P-1 (No. 2), 37 atoms in the conventional cell
Cell: a = 6.557 Å, b = 8.007 Å, c = 9.722 Å, α = 106.47 °, β = 103.67 °, γ = 102.53 °
V ×2 at 0.5905 0.2673 0.1252; neighbours 4 O at 1.68–1.76 Å
V ×2 at 0.1107 0.1040 0.3379; neighbours 4 O at 1.65–1.78 Å
V ×2 at 0.2191 0.6539 0.2698; neighbours 4 O at 1.64–1.77 Å
Fe ×2 at 0.3783 0.9499 0.6081; neighbours 6 O at 1.87–2.12 Å
Fe ×2 at 0.9577 0.7976 0.9910; neighbours 6 O at 1.90–2.04 Å
Cu ×1 at 0.0000 0.5000 0.5000; neighbours 4 O at 1.92–2.03 Å
Cu ×2 at 0.7131 0.6982 0.1986; neighbours 5 O at 1.91–2.18 Å
O ×2 at 0.3333 0.0367 0.4259; neighbours 1 V at 1.78 Å, 2 Fe at 1.98–2.06 Å
O ×2 at 0.4433 0.8714 0.7724; neighbours 1 V at 1.70 Å, 1 Fe at 1.87 Å
O ×2 at 0.2983 0.5154 0.7488; neighbours 1 V at 1.70 Å, 1 Cu at 1.91 Å
O ×2 at 0.9996 0.2926 0.8359; neighbours 1 V at 1.77 Å, 1 Cu at 1.98 Å, 1 Fe at 2.00 Å
O ×2 at 0.8179 0.5640 0.8132; neighbours 1 V at 1.64 Å, 1 Fe at 2.00 Å
O ×2 at 0.3408 0.2362 0.9890; neighbours 1 V at 1.76 Å, 1 Fe at 1.98 Å, 1 Cu at 2.01 Å
O ×2 at 0.2351 0.7814 0.9713; neighbours 1 V at 1.68 Å, 1 Fe at 1.90 Å
O ×2 at 0.1354 0.3206 0.4212; neighbours 1 V at 1.65 Å, 1 Cu at 1.92 Å
O ×2 at 0.7940 0.3078 0.5445; neighbours 1 V at 1.77 Å, 1 Cu at 2.03 Å, 1 Fe at 2.05 Å
O ×2 at 0.0778 0.0579 0.1456; neighbours 1 V at 1.75 Å, 2 Fe at 2.00–2.04 Å
O ×2 at 0.4737 0.7668 0.2654; neighbours 1 V at 1.73 Å, 1 Cu at 1.96 Å, 1 Fe at 2.12 Å
O ×2 at 0.8767 0.9803 0.3526; neighbours 1 V at 1.70 Å, 1 Fe at 1.96 Å, 1 Cu at 2.18 Å
Volume 453.0 Å³ per formula unit, formation energy -71.45 eV per formula unit

### LiZn2Ti2P2O10
Space group P-1 (No. 2), 17 atoms in the conventional cell
Cell: a = 5.363 Å, b = 5.568 Å, c = 7.244 Å, α = 106.64 °, β = 109.80 °, γ = 93.18 °
Li ×1 at 0.0000 0.0000 0.5000; neighbours 6 O at 2.10–2.22 Å
Ti ×1 at 0.5000 0.0000 0.5000; neighbours 6 O at 2.12–2.22 Å
Ti ×1 at 0.5000 0.0000 0.0000; neighbours 6 O at 1.91–2.18 Å
Zn ×2 at 0.3239 0.4239 0.7567; neighbours 4 O at 1.88–2.07 Å
P ×2 at 0.8504 0.6070 0.7340; neighbours 4 O at 1.53–1.55 Å
O ×2 at 0.6631 0.6795 0.8556; neighbours 1 P at 1.55 Å, 1 Zn at 2.02 Å, 1 Ti at 2.18 Å
O ×2 at 0.7788 0.7279 0.5604; neighbours 1 P at 1.54 Å, 1 Zn at 2.07 Å, 1 Li at 2.10 Å, 1 Ti at 2.22 Å
O ×2 at 0.1764 0.6815 0.3541; neighbours 1 P at 1.53 Å, 1 Ti at 2.15 Å, 1 Li at 2.22 Å
O ×2 at 0.8480 0.2979 0.1258; neighbours 1 P at 1.55 Å, 1 Zn at 1.98 Å, 1 Ti at 2.17 Å
O ×2 at 0.6321 0.9107 0.2479; neighbours 1 Zn at 1.88 Å, 2 Ti at 1.91–2.12 Å, 1 Li at 2.10 Å
Volume 192.2 Å³ per formula unit, formation energy -41.84 eV per formula unit